## Crystal structures (computed, from a machine-learned potential, ±5 kJ/mol per atom)

TaV2
Space group Fd-3m (No. 227), 24 atoms in the conventional cell, origin choice 2
Cell: a = 7.130 Å
Ta ×8 at 0.3750 0.3750 0.3750; neighbours 12 V at 2.96 Å, 4 Ta at 3.09 Å
V ×16 at 0.7500 0.2500 0.5000; neighbours 6 V at 2.52 Å, 6 Ta at 2.96 Å
Volume 45.3 Å³ per formula unit, formation energy -31 kJ/mol
Same arrangement of atoms: LaCo2, GdMn2, LuCo2, LaNi2

DyTa7O19
Space group P-6c2 (No. 188), 54 atoms in the conventional cell
Cell: a = 6.181 Å, c = 19.861 Å
Dy ×2 at 0.6667 0.3333 0.0000; neighbours 8 O at 2.38–2.58 Å
Ta ×12 at 0.9709 0.3044 0.1558; neighbours 7 O at 1.90–2.40 Å
Ta ×2 at 0.0000 0.0000 0.0000; neighbours 6 O at 1.99 Å
O ×4 at 0.6667 0.3333 0.1301; neighbours 3 Ta at 2.04 Å, 1 Dy at 2.58 Å
O ×4 at 0.0000 0.0000 0.1675; neighbours 3 Ta at 1.99 Å
O ×12 at 0.0839 0.6668 0.1534; neighbours 3 Ta at 1.99–2.40 Å
O ×6 at 0.7092 0.0897 0.7500; neighbours 2 Ta at 1.90 Å
O ×12 at 0.7614 0.0497 0.5558; neighbours 2 Ta at 1.99–2.02 Å, 1 Dy at 2.38 Å
Volume 328.6 Å³ per formula unit, formation energy -8302 kJ/mol
Same arrangement of atoms: NdTa7O19

UBr4
Space group C2/m (No. 12), 20 atoms in the conventional cell
Cell: a = 10.965 Å, b = 8.802 Å, c = 7.046 Å, β = 94.61 °
U ×4 at 0.6979 0.5000 0.4386; neighbours 7 Br at 2.64–2.98 Å
Br ×8 at 0.1340 0.6915 0.3367; neighbours 2 U at 2.88 Å
Br ×4 at 0.5544 0.5000 0.7544; neighbours 2 U at 2.83–2.98 Å
Br ×4 at 0.1688 0.5000 0.8567; neighbours 1 U at 2.64 Å
Volume 169.5 Å³ per formula unit, formation energy -785 kJ/mol

Cs2PdSe8
Space group I4_1/acd (No. 142), 88 atoms in the conventional cell, origin choice 2
Cell: a = 14.860 Å, c = 12.738 Å
Cs ×16 at 0.3845 0.8655 0.6250; neighbours 12 Se at 3.56–4.62 Å
Pd ×8 at 0.5000 0.7500 0.8750; neighbours 4 Se at 2.43 Å
Se ×32 at 0.0944 0.5014 0.1570; neighbours 2 Se at 2.35–2.37 Å, 3 Cs at 3.74–4.62 Å
Se ×32 at 0.6604 0.7815 0.8647; neighbours 1 Se at 2.35 Å, 1 Pd at 2.43 Å, 3 Cs at 3.56–3.81 Å
Volume 351.6 Å³ per formula unit, formation energy -613 kJ/mol

BaBeF4
Space group Pnma (No. 62), 24 atoms in the conventional cell
Cell: a = 8.816 Å, b = 5.234 Å, c = 7.000 Å
Ba ×4 at 0.1868 0.7500 0.6544; neighbours 12 F at 2.66–3.11 Å
Be ×4 at 0.5545 0.7500 0.3070; neighbours 4 F at 1.53–1.55 Å
F ×8 at 0.0802 0.9881 0.3210; neighbours 1 Be at 1.55 Å, 3 Ba at 2.73–2.81 Å
F ×4 at 0.3894 0.7500 0.3733; neighbours 1 Be at 1.53 Å, 3 Ba at 2.66–3.11 Å
F ×4 at 0.6757 0.7500 0.4636; neighbours 1 Be at 1.53 Å, 3 Ba at 2.68–3.00 Å
Volume 80.7 Å³ per formula unit, formation energy -2305 kJ/mol

LiBiSiO4
Space group Pca2_1 (No. 29), 56 atoms in the conventional cell
Cell: a = 10.002 Å, b = 5.335 Å, c = 14.492 Å
Li ×4 at 0.5123 0.9998 0.5027; neighbours 4 O at 1.87–2.03 Å
Li ×4 at 0.7239 0.5287 0.7489; neighbours 4 O at 1.87–2.15 Å
Si ×4 at 0.5150 0.5064 0.3807; neighbours 4 O at 1.62–1.65 Å
Si ×4 at 0.7361 0.0546 0.1210; neighbours 4 O at 1.59–1.67 Å
Bi ×4 at 0.4963 0.0143 0.7545; neighbours 4 O at 2.08–2.64 Å
Bi ×4 at 0.7133 0.5749 0.0003; neighbours 6 O at 2.23–2.77 Å
O ×4 at 0.5576 0.7615 0.9056; neighbours 1 Si at 1.64 Å, 1 Li at 2.02 Å, 2 Bi at 2.30–2.64 Å
O ×4 at 0.4634 0.6772 0.4657; neighbours 1 Si at 1.62 Å, 1 Li at 1.87 Å, 1 Bi at 2.28 Å
O ×4 at 0.5473 0.3924 0.7819; neighbours 1 Si at 1.65 Å, 1 Li at 1.97 Å, 1 Bi at 2.12 Å
O ×4 at 0.5884 0.9069 0.1193; neighbours 1 Si at 1.67 Å, 1 Li at 2.03 Å, 2 Bi at 2.18–2.77 Å
O ×4 at 0.6757 0.5033 0.3693; neighbours 1 Si at 1.62 Å, 1 Li at 2.02 Å, 1 Bi at 2.23 Å
O ×4 at 0.6983 0.0000 0.5223; neighbours 1 Si at 1.60 Å, 1 Li at 1.88 Å, 1 Bi at 2.45 Å
O ×4 at 0.8169 0.9060 0.2061; neighbours 1 Si at 1.67 Å, 1 Bi at 2.08 Å, 1 Li at 2.15 Å
O ×4 at 0.7181 0.3426 0.1474; neighbours 1 Si at 1.59 Å, 1 Li at 1.87 Å, 1 Bi at 2.47 Å
Volume 96.7 Å³ per formula unit, formation energy -1510 kJ/mol

CeH50C12P4Cl3O11
Space group P-1 (No. 2), 162 atoms in the conventional cell
Cell: a = 10.202 Å, b = 11.020 Å, c = 15.555 Å, α = 70.32 °, β = 82.57 °, γ = 74.15 °
Ce: neighbours 8 O at 2.37–2.63 Å
P: neighbours 1 O at 1.50 Å, 3 C at 1.78 Å
H: neighbours 0 to 1 C at 1.09 Å, 0 to 1 O at 0.97 Å
C: neighbours 3 H at 1.09 Å, 1 P at 1.78 Å
O: neighbours 0 to 1 P at 1.50 Å, 0 to 1 Ce at 2.37–2.63 Å, 0 to 2 H at 0.97 Å
Volume 791.4 Å³ per formula unit, formation energy -5790 kJ/mol

ZrRh
Space group Pnma (No. 62), 8 atoms in the conventional cell
Cell: a = 6.074 Å, b = 4.445 Å, c = 5.257 Å
Zr ×4 at 0.3254 0.7500 0.8574; neighbours 7 Rh at 2.61–2.86 Å, 8 Zr at 3.24–3.56 Å
Rh ×4 at 0.9510 0.7500 0.1677; neighbours 7 Zr at 2.61–2.86 Å, 4 Rh at 2.90–3.16 Å
Volume 35.5 Å³ per formula unit, formation energy -158 kJ/mol